# Crystal structures (computed, ±1.2 kcal/mol per atom)

Rb3YP2O8
Space group P-3m1 (No. 164), 14 atoms in the conventional cell
Cell: a = 5.673 Å, c = 7.988 Å
Rb ×2; neighbours 13 O at 2.68–3.57 Å
Rb ×1; neighbours 12 O at 3.26–3.34 Å
Y ×1; neighbours 6 O at 2.23 Å
P ×2; neighbours 4 O at 1.51–1.55 Å
O ×2; neighbours 1 P at 1.51 Å, 7 Rb at 2.68–3.55 Å
O ×6; neighbours 1 P at 1.55 Å, 1 Y at 2.23 Å, 4 Rb at 2.92–3.57 Å
Volume 222.6 Å³ per formula unit, formation energy -941 kcal/mol

Li2Co3CrO8
Space group P6_3mc (No. 186), 28 atoms in the conventional cell
Cell: a = 5.598 Å, c = 9.021 Å
Li ×2; neighbours 4 O at 1.88–1.92 Å
Li ×2; neighbours 4 O at 1.71–1.87 Å
Cr ×2; neighbours 6 O at 1.89–1.98 Å
Co ×6; neighbours 6 O at 1.85–1.92 Å
O ×6; neighbours 1 Li at 1.87 Å, 1 Cr at 1.89 Å, 2 Co at 1.92 Å
O ×6; neighbours 1 Li at 1.88 Å, 2 Co at 1.89 Å, 1 Cr at 1.98 Å
O ×2; neighbours 3 Co at 1.85 Å, 1 Li at 1.92 Å
O ×2; neighbours 1 Li at 1.71 Å, 3 Co at 1.86 Å
Volume 122.4 Å³ per formula unit, formation energy -532 kcal/mol
Same arrangement of atoms: Li2NiFe3O8, Li2Fe3TiO8, Li2Co3VO8, Li2Fe3SbO8

CaMg2Sb2
Space group P-3m1 (No. 164), 5 atoms in the conventional cell
Cell: a = 4.635 Å, c = 7.509 Å
Ca ×1; neighbours 6 Sb at 3.25 Å, 6 Mg at 3.85 Å
Mg ×2; neighbours 4 Sb at 2.83–2.90 Å, 3 Mg at 3.33 Å, 3 Ca at 3.85 Å
Sb ×2; neighbours 4 Mg at 2.83–2.90 Å, 3 Ca at 3.25 Å
Volume 139.7 Å³ per formula unit, formation energy -100 kcal/mol
Same arrangement of atoms: CaMn2Bi2